# Crystal structures of ZnPbP14 (calculated, ±7 meV/atom)

A) Pnma, 322.7 Å³ per formula unit, energy above the lowest 0 meV/atom
   Zn: 4 P at 2.39–2.47 Å
   P: 2 to 3 P at 2.19–2.28 Å, 0 to 1 Zn at 2.39–2.47 Å, 0 to 1 Pb at 2.75–3.02 Å
   Pb: 4 P at 2.75–3.02 Å

B) P2_1/c, 354.1 Å³ per formula unit, energy above the lowest 108 meV/atom
   Zn: 3 P at 2.34–2.47 Å
   P: 2 to 3 P at 2.19–2.31 Å, 0 to 1 Zn at 2.34–2.47 Å, 0 to 1 Pb at 2.75–3.05 Å
   Pb: 4 P at 2.75–3.05 Å


# Crystal structures of Pb3Zr2TiO9 (±10 kJ/mol)

1) P3m1, 205.2 Å³ per formula unit, energy above the lowest 11.5 kJ/mol; a = 5.757 Å, c = 7.149 Å
   Zr: 6 O at 2.01–2.19 Å
   Ti: 6 O at 1.89–2.07 Å
   Pb: 9 O at 2.39–2.95 Å
   O: 0 to 1 Ti at 1.89–2.07 Å, 1 to 2 Zr at 2.01–2.19 Å, 3 Pb at 2.39–2.95 Å
2) Cm, 207.9 Å³ per formula unit, energy above the lowest 8.8 kJ/mol; a = 5.896 Å, b = 5.801 Å, c = 12.156 Å, β = 90.6 °
   Zr: 6 O at 2.01–2.18 Å
   Ti: 6 O at 1.84–2.33 Å
   Pb: 9 O at 2.38–3.04 Å
   O: 0 to 2 Zr at 2.01–2.18 Å, 3 Pb at 2.38–3.04 Å, 0 to 2 Ti at 1.84–2.33 Å
3) Cm, 206.7 Å³ per formula unit, energy above the lowest 0.0 kJ/mol; a = 5.729 Å, b = 17.228 Å, c = 4.188 Å, β = 90.5 °
   Zr: 6 O at 2.00–2.21 Å
   Ti: 6 O at 1.76–2.43 Å
   Pb: 6 to 8 O at 2.37–3.03 Å
   O: 0 to 2 Ti at 1.76–2.43 Å, 0 to 2 Zr at 2.00–2.21 Å, 2 to 4 Pb at 2.37–3.03 Å


# Crystal structures of Pb3ZrTi2O9

a) Pmm2, 199.1 Å³ per formula unit, relative energy 4.8 kJ/mol; a = 3.973 Å, b = 11.806 Å, c = 4.244 Å
   Zr: 6 O at 1.96–2.29 Å
   Ti: 6 O at 1.74–2.50 Å
   Pb: 8 O at 2.45–2.89 Å
   O: 0 to 2 Zr at 1.96–2.29 Å, 2 to 4 Pb at 2.45–2.89 Å, 0 to 2 Ti at 1.74–2.50 Å
b) Cm, 196.5 Å³ per formula unit, relative energy 0.0 kJ/mol; a = 10.062 Å, b = 5.608 Å, c = 6.971 Å, β = 92.5 °
   Zr: 6 O at 1.95–2.34 Å
   Ti: 6 O at 1.77–2.46 Å
   Pb: 8 O at 2.43–3.07 Å
   O: 1 to 2 Ti at 1.77–2.46 Å, 0 to 1 Zr at 1.95–2.34 Å, 2 to 4 Pb at 2.43–3.07 Å